Polymorphs of ZnBiSbO5 (calculated, from a machine-learned potential, ±1.2 kcal/mol)

1) P2_1/c, 120.3 Å³ per formula unit, relative energy 26.1 kcal/mol; a = 5.315 Å, b = 12.011 Å, c = 8.125 Å, β = 111.9 °
   Zn (0.951, 0.916, 0.334): 6 O at 1.97–2.28 Å
   Bi (0.434, 0.095, 0.331): 6 O at 2.13–2.77 Å
   Sb (0.332, 0.644, 0.537): 4 O at 1.86–1.88 Å
   O (0.721, 0.065, 0.172): 1 Sb at 1.87 Å, 1 Zn at 2.28 Å, 1 Bi at 2.36 Å
   O (0.201, 0.939, 0.183): 1 Sb at 1.87 Å, 1 Zn at 2.14 Å, 1 Bi at 2.32 Å
   O (0.305, 0.182, 0.844): 1 Sb at 1.86 Å, 1 Zn at 1.97 Å, 1 Bi at 2.77 Å
   O (0.738, 0.520, 0.982): 2 Zn at 2.09–2.16 Å, 2 Bi at 2.13–2.24 Å
   O (0.802, 0.290, 0.008): 1 Sb at 1.88 Å, 1 Zn at 2.10 Å, 1 Bi at 2.39 Å

2) Pbca, 101.9 Å³ per formula unit, relative energy 0.0 kcal/mol; a = 5.413 Å, b = 15.647 Å, c = 9.626 Å
   Zn (0.955, 0.400, 0.856): 5 O at 1.93–2.18 Å
   Bi (0.392, 0.257, 0.368): 6 O at 2.15–2.69 Å
   Sb (0.602, 0.559, 0.882): 6 O at 1.93–2.03 Å
   O (0.482, 0.669, 0.808): 1 Sb at 1.97 Å, 2 Bi at 2.17–2.40 Å
   O (0.667, 0.053, 0.478): 2 Sb at 1.99–2.01 Å, 1 Zn at 2.09 Å
   O (0.688, 0.179, 0.276): 2 Zn at 2.05–2.18 Å, 2 Bi at 2.15–2.20 Å
   O (0.374, 0.510, 0.739): 1 Zn at 1.99 Å, 2 Sb at 2.00–2.03 Å
   O (0.819, 0.872, 0.496): 1 Sb at 1.93 Å, 1 Zn at 1.93 Å, 2 Bi at 2.66–2.69 Å

* * *

Polymorphs of Mg6BiSb (±7 meV/atom)

1) Cmmm, 184.5 Å³ per formula unit, relative energy 0 meV/atom; a = 9.030 Å, b = 9.052 Å, c = 4.514 Å
   Mg (0.250, 0.250, 0.500): 8 Mg at 3.19 Å, 2 Sb at 3.20 Å, 2 Bi at 3.20 Å
   Mg (0.500, 0.254, 0.000): 8 Mg at 3.15–3.24 Å, 2 Sb at 3.17 Å, 2 Bi at 3.22 Å
   Mg (0.247, 0.000, 0.000): 8 Mg at 3.15–3.24 Å, 2 Sb at 3.17 Å, 2 Bi at 3.21 Å
   Bi (0.500, 0.000, 0.500): 12 Mg at 3.20–3.22 Å
   Sb (0.000, 0.000, 0.500): 12 Mg at 3.17–3.20 Å
2) Amm2, 195.0 Å³ per formula unit, relative energy 40 meV/atom; a = 5.258 Å, b = 6.063 Å, c = 12.235 Å
   Mg (0.500, 0.756, 0.091): 7 Mg at 2.95–3.47 Å, 1 Sb at 2.97 Å, 2 Bi at 3.08 Å
   Mg (0.500, 0.000, 0.319): 2 Sb at 3.12 Å, 8 Mg at 3.12–3.21 Å
   Mg (0.000, 0.248, 0.405): 7 Mg at 3.00–3.47 Å, 2 Sb at 3.06 Å, 1 Bi at 3.09 Å
   Mg (0.000, 0.000, 0.181): 2 Bi at 3.10 Å, 8 Mg at 3.12–3.21 Å
   Bi (0.000, 0.500, 0.126): 8 Mg at 3.08–3.10 Å
   Sb (0.500, 0.500, 0.381): 8 Mg at 2.97–3.12 Å